Crystal structure (calculated, ±0.05 eV/atom)

Mn3N2
Space group I4/mmm (No. 139), 10 atoms in the conventional cell
Cell: a = 2.909 Å, c = 12.075 Å
Mn ×4 at 0.5000 0.5000 0.1646; neighbours 5 N at 2.06–2.12 Å
Mn ×2 at 0.5000 0.5000 0.5000; neighbours 2 N at 1.93 Å
N ×4 at 0.5000 0.5000 0.3398; neighbours 6 Mn at 1.93–2.12 Å
Volume 51.1 Å³ per formula unit, formation energy -0.353 eV/atom
Same arrangement of atoms: Cr3N2